Crystal structures (computed, ±0.03 eV per atom)

Na6CdCl8
Space group Fm-3m (No. 225), 60 atoms in the conventional cell
Cell: a = 11.137 Å
Na ×24 at 0.7500 0.7500 0.5000; neighbours 6 Cl at 2.78 Å
Cd ×4 at 0.0000 0.0000 0.0000; neighbours 6 Cl at 2.63 Å
Cl ×24 at 0.0000 0.7642 0.0000; neighbours 1 Cd at 2.63 Å, 4 Na at 2.79 Å
Cl ×8 at 0.7500 0.7500 0.2500; neighbours 6 Na at 2.78 Å
Volume 345.3 Å³ per formula unit, formation energy -29.79 eV per formula unit
Same arrangement of atoms: Mg6MnO8, Na6MnCl8, Li6NiCl8, Ni6MnO8

Cd2NiCl6O12
Space group P1 (No. 1), 42 atoms in the conventional cell
Cell: a = 7.333 Å, b = 9.982 Å, c = 13.826 Å, α = 84.51 °, β = 74.90 °, γ = 68.52 °
Cd ×1 at 0.1207 0.0210 0.4931; neighbours 5 Cl at 2.52–2.80 Å
Cd ×1 at 0.6353 0.9775 0.5071; neighbours 5 Cl at 2.52–2.79 Å
Cd ×1 at 0.3618 0.5224 0.0078; neighbours 5 Cl at 2.51–2.79 Å
Cd ×1 at 0.8908 0.4785 0.9935; neighbours 5 Cl at 2.52–2.80 Å
Ni ×1 at 0.0096 0.5001 0.5001; neighbours 4 O at 1.80–2.11 Å
Ni ×1 at 0.2608 0.0008 0.9992; neighbours 4 O at 1.80–2.11 Å
Cl ×1 at 0.2818 0.0601 0.6230; neighbours 2 Cd at 2.52–2.55 Å
Cl ×1 at 0.9665 0.9329 0.3787; neighbours 2 Cd at 2.52–2.55 Å
Cl ×1 at 0.6457 0.5741 0.8816; neighbours 2 Cd at 2.52–2.54 Å
Cl ×1 at 0.0856 0.4454 0.1251; neighbours 2 Cd at 2.52–2.55 Å
Cl ×1 at 0.7726 0.0934 0.6108; neighbours 2 Cd at 2.52 Å
Cl ×1 at 0.4749 0.9103 0.3874; neighbours 2 Cd at 2.52 Å
Cl ×1 at 0.1399 0.5839 0.8861; neighbours 2 Cd at 2.52 Å
Cl ×1 at 0.6172 0.4002 0.1090; neighbours 2 Cd at 2.51–2.53 Å
Cl ×1 at 0.9995 0.2681 0.3771; neighbours 1 O at 1.66 Å, 1 Cd at 2.80 Å
Cl ×1 at 0.6472 0.7322 0.6243; neighbours 1 O at 1.66 Å, 1 Cd at 2.79 Å
Cl ×1 at 0.1291 0.7682 0.1240; neighbours 1 O at 1.66 Å, 1 Cd at 2.79 Å
Cl ×1 at 0.0175 0.2317 0.8770; neighbours 1 O at 1.66 Å, 1 Cd at 2.80 Å
O ×1 at 0.0730 0.7690 0.6898; neighbours 1 O at 1.21 Å
O ×1 at 0.5318 0.2320 0.3117; neighbours 1 O at 1.21 Å
O ×1 at 0.5204 0.2683 0.8102; neighbours 1 O at 1.21 Å
O ×1 at 0.5860 0.7295 0.1894; neighbours 1 O at 1.21 Å
O ×1 at 0.0656 0.4090 0.3836; neighbours 1 Cl at 1.66 Å, 1 Ni at 1.80 Å
O ×1 at 0.8583 0.5894 0.6169; neighbours 1 Cl at 1.66 Å, 1 Ni at 1.80 Å
O ×1 at 0.1955 0.9121 0.1158; neighbours 1 Cl at 1.66 Å, 1 Ni at 1.80 Å
O ×1 at 0.2272 0.0931 0.8826; neighbours 1 Cl at 1.66 Å, 1 Ni at 1.81 Å
O ×1 at 0.5799 0.4622 0.5357; neighbours 1 O at 1.21 Å
O ×1 at 0.5862 0.5416 0.4642; neighbours 1 O at 1.21 Å
O ×1 at 0.8954 0.9514 0.9589; neighbours 1 O at 1.21 Å
O ×1 at 0.7877 0.0284 0.0293; neighbours 1 O at 1.21 Å
O ×1 at 0.2178 0.3928 0.5869; neighbours 1 O at 1.21 Å, 1 Ni at 2.10 Å
O ×1 at 0.2062 0.6015 0.4138; neighbours 1 O at 1.21 Å, 1 Ni at 2.11 Å
O ×1 at 0.5602 0.9039 0.9146; neighbours 1 O at 1.21 Å, 1 Ni at 2.11 Å
O ×1 at 0.3539 0.1121 0.0878; neighbours 1 O at 1.21 Å, 1 Ni at 2.11 Å
O ×1 at 0.1616 0.7465 0.6028; neighbours 1 O at 1.21 Å
O ×1 at 0.5116 0.2528 0.3990; neighbours 1 O at 1.21 Å
O ×1 at 0.5191 0.2478 0.8978; neighbours 1 O at 1.21 Å
O ×1 at 0.6540 0.7531 0.1029; neighbours 1 O at 1.21 Å
O ×1 at 0.1840 0.4176 0.6748; neighbours 1 O at 1.21 Å
O ×1 at 0.2813 0.5777 0.3256; neighbours 1 O at 1.21 Å
O ×1 at 0.6111 0.9240 0.8258; neighbours 1 O at 1.21 Å
O ×1 at 0.3498 0.0837 0.1750; neighbours 1 O at 1.21 Å
Volume 454.6 Å³ per formula unit, formation energy -7.33 eV per formula unit